Relaxed crystal structures (calculated, ±0.03 eV/atom)

HoGaO3
Space group P6_3cm (No. 185), 30 atoms in the conventional cell
Cell: a = 6.015 Å, c = 11.599 Å
Ho ×4 at 0.6667 0.3333 0.7302
Ho ×2 at 0.0000 0.0000 0.7712
Ga ×6 at 0.6657 0.6657 0.9969
O ×6 at 0.6938 0.6938 0.1591
O ×6 at 0.6401 0.6401 0.8356
O ×4 at 0.6667 0.3333 0.5151
O ×2 at 0.0000 0.0000 0.9749
Volume 60.6 Å³ per formula unit, formation energy -3.113 eV/atom
Same arrangement of atoms: DyYO3, YInO3, ErMnO3, DyErO3

CaAl2O2F6
Space group C2/c (No. 15), 44 atoms in the conventional cell
Cell: a = 6.886 Å, b = 10.809 Å, c = 7.924 Å, β = 99.21 °
Ca ×4 at 0.5000 0.4838 0.2500
Al ×4 at 0.2500 0.2500 0.0000
Al ×4 at 0.5000 0.1107 0.2500
O ×8 at 0.3864 0.2718 0.2460
F ×8 at 0.4283 0.1297 0.0182
F ×8 at 0.5767 0.6372 0.0520
F ×8 at 0.6866 0.0140 0.2264
Volume 145.6 Å³ per formula unit, formation energy -3.349 eV/atom

---

Relaxed crystal structures (±0.05 eV/atom)

### TiS2
Space group P6_3/mmc (No. 194), 6 atoms in the conventional cell
Cell: a = 3.319 Å, c = 12.020 Å
Ti ×2 at 0.6667 0.3333 0.7500; neighbours 6 S at 2.44 Å
S ×4 at 0.6667 0.3333 0.3750; neighbours 3 Ti at 2.44 Å
Volume 57.3 Å³ per formula unit, formation energy -1.252 eV/atom

### Ho6Ni20P13
Space group P-6 (No. 174), 39 atoms in the conventional cell
Cell: a = 12.614 Å, c = 3.710 Å
Ho ×3 at 0.8036 0.9489 0.5000; neighbours 8 P at 2.84–3.73 Å, 10 Ni at 2.90–3.14 Å, 4 Ho at 3.71–3.85 Å
Ho ×3 at 0.5214 0.1362 0.0000; neighbours 8 P at 2.82–3.71 Å, 10 Ni at 2.90–3.51 Å, 4 Ho at 3.71–3.87 Å
Ni ×3 at 0.5293 0.7715 0.5000; neighbours 4 P at 2.14–2.33 Å, 7 Ni at 2.48–2.70 Å, 1 Ho at 3.04 Å
Ni ×1 at 0.0000 0.0000 0.0000; neighbours 3 P at 2.21 Å, 6 Ho at 2.90 Å
Ni ×3 at 0.4057 0.8185 0.0000; neighbours 5 P at 2.29–2.59 Å, 9 Ni at 2.62–2.87 Å, 1 Ho at 3.51 Å
Ni ×1 at 0.6667 0.3333 0.5000; neighbours 3 P at 2.21 Å, 6 Ho at 2.90 Å
Ni ×3 at 0.7707 0.6878 0.5000; neighbours 4 P at 2.26–2.30 Å, 4 Ni at 2.66–2.68 Å, 4 Ho at 3.01–3.11 Å
Ni ×3 at 0.6512 0.7376 0.0000; neighbours 4 P at 2.29–2.31 Å, 5 Ni at 2.58–2.66 Å, 3 Ho at 3.02–3.06 Å
Ni ×3 at 0.3544 0.2527 0.0000; neighbours 4 P at 2.25–2.31 Å, 4 Ni at 2.66–2.68 Å, 4 Ho at 3.01–3.11 Å
Ni ×3 at 0.5756 0.9868 0.5000; neighbours 4 P at 2.24–2.33 Å, 5 Ni at 2.48–2.83 Å, 3 Ho at 2.96–3.14 Å
P ×3 at 0.8575 0.8048 0.0000; neighbours 5 Ni at 2.21–2.31 Å, 5 Ho at 2.88–3.70 Å
P ×3 at 0.6136 0.8992 0.0000; neighbours 7 Ni at 2.25–2.33 Å, 3 Ho at 2.84–3.71 Å
P ×3 at 0.4716 0.2814 0.5000; neighbours 5 Ni at 2.21–2.30 Å, 5 Ho at 2.89–3.70 Å
P ×3 at 0.3825 0.9493 0.5000; neighbours 7 Ni at 2.22–2.59 Å, 3 Ho at 2.82–3.73 Å
P ×1 at 0.3333 0.6667 0.5000; neighbours 9 Ni at 2.14–2.49 Å
Volume 511.1 Å³ per formula unit, formation energy -0.979 eV/atom

### Sr2YSb2O7
Space group P1 (No. 1), 24 atoms in the conventional cell
Cell: a = 5.778 Å, b = 6.503 Å, c = 12.974 Å, α = 104.49 °, β = 102.34 °, γ = 90.02 °
Sr ×1 at 0.3574 0.0594 0.3523; neighbours 5 O at 2.45–2.86 Å
Sr ×1 at 0.6391 0.7061 0.6460; neighbours 5 O at 2.45–2.88 Å
Sr ×1 at 0.4283 0.1968 0.6211; neighbours 5 O at 2.35–3.24 Å
Sr ×1 at 0.5701 0.5753 0.3769; neighbours 5 O at 2.35–3.19 Å
Y ×1 at 0.5001 0.6347 0.0010; neighbours 6 O at 2.17–2.54 Å
Y ×1 at 0.0011 0.9643 0.0004; neighbours 6 O at 2.22–2.31 Å
Sb ×1 at 0.0898 0.5547 0.1413; neighbours 3 O at 1.88–2.05 Å
Sb ×1 at 0.9093 0.4141 0.8587; neighbours 3 O at 1.87–2.06 Å
Sb ×1 at 0.4151 0.0151 0.8736; neighbours 5 O at 1.87–2.20 Å
Sb ×1 at 0.5857 0.1404 0.1260; neighbours 5 O at 1.87–2.22 Å
O ×1 at 0.4419 0.4008 0.4950; neighbours 4 Sr at 2.35–2.49 Å
O ×1 at 0.5569 0.9048 0.5039; neighbours 4 Sr at 2.35–2.50 Å
O ×1 at 0.9209 0.2705 0.1189; neighbours 2 Sb at 2.02–2.14 Å, 1 Y at 2.31 Å
O ×1 at 0.0844 0.1558 0.8832; neighbours 2 Sb at 2.02–2.13 Å, 1 Y at 2.31 Å
O ×1 at 0.2330 0.7731 0.8966; neighbours 1 Sb at 2.01 Å, 2 Y at 2.18–2.26 Å
O ×1 at 0.7687 0.8756 0.1036; neighbours 1 Sb at 2.01 Å, 2 Y at 2.17–2.25 Å
O ×1 at 0.3225 0.9252 0.1214; neighbours 1 Sb at 2.05 Å, 2 Y at 2.22–2.50 Å, 1 Sr at 2.86 Å
O ×1 at 0.6788 0.8082 0.8786; neighbours 1 Sb at 2.03 Å, 2 Y at 2.22–2.54 Å, 1 Sr at 2.88 Å
O ×1 at 0.5905 0.3220 0.8846; neighbours 2 Sb at 2.06–2.20 Å, 1 Y at 2.34 Å, 1 Sr at 3.24 Å
O ×1 at 0.4105 0.4413 0.1172; neighbours 2 Sb at 2.05–2.22 Å, 1 Y at 2.33 Å, 1 Sr at 3.19 Å
O ×1 at 0.6452 0.2221 0.2784; neighbours 1 Sb at 1.87 Å, 2 Sr at 2.42–2.45 Å
O ×1 at 0.3537 0.9449 0.7212; neighbours 1 Sb at 1.87 Å, 2 Sr at 2.42–2.45 Å
O ×1 at 0.8161 0.3753 0.7073; neighbours 1 Sb at 1.87 Å, 2 Sr at 2.43–2.61 Å
O ×1 at 0.1810 0.6692 0.2927; neighbours 1 Sb at 1.88 Å, 2 Sr at 2.43–2.60 Å
Volume 230.2 Å³ per formula unit, formation energy -2.321 eV/atom

### SrCoNdMnO6
Space group F-43m (No. 216), 40 atoms in the conventional cell
Cell: a = 7.528 Å
Sr ×4 at 0.0000 0.5000 0.0000; neighbours 12 O at 2.66 Å
Nd ×4 at 0.5000 0.5000 0.0000; neighbours 12 O at 2.66 Å
Mn ×4 at 0.7500 0.2500 0.2500; neighbours 6 O at 1.88 Å
Co ×4 at 0.7500 0.2500 0.7500; neighbours 6 O at 1.89 Å
O ×24 at 0.7500 0.2500 0.0009; neighbours 1 Mn at 1.88 Å, 1 Co at 1.89 Å, 2 Sr at 2.66 Å, 2 Nd at 2.66 Å
Volume 106.7 Å³ per formula unit, formation energy -2.500 eV/atom